## Relaxed crystal structures (computed, ±5 kJ/mol per atom)

### SrCo2As2O8
Space group P-1 (No. 2), 26 atoms in the conventional cell
Cell: a = 5.668 Å, b = 6.882 Å, c = 9.387 Å, α = 110.71 °, β = 101.09 °, γ = 98.97 °
Sr ×2 at 0.2530 0.2060 0.4478
Co ×2 at 0.1388 0.8581 0.0583
Co ×2 at 0.5140 0.5974 0.8515
As ×2 at 0.3400 0.0209 0.7971
As ×2 at 0.8974 0.4235 0.7399
O ×2 at 0.8769 0.5969 0.9162
O ×2 at 0.5018 0.2765 0.9192
O ×2 at 0.1027 0.9396 0.8644
O ×2 at 0.5594 0.8798 0.8155
O ×2 at 0.8418 0.1764 0.7361
O ×2 at 0.1718 0.4796 0.7013
O ×2 at 0.2346 0.9782 0.6088
O ×2 at 0.6609 0.4589 0.6204
Volume 163.0 Å³ per formula unit, formation energy -2353 kJ/mol

### Co5VAsO10
Space group C2/m (No. 12), 136 atoms in the conventional cell
Cell: a = 18.986 Å, b = 6.068 Å, c = 14.519 Å, β = 119.23 °
V ×4 at 0.9000 0.5000 0.9727
V ×4 at 0.0079 0.5000 0.3754
Co ×4 at 0.1112 0.0000 0.0378
Co ×4 at 0.2039 0.5000 0.2930
Co ×4 at 0.3059 0.0000 0.2012
Co ×8 at 0.0422 0.2523 0.1921
Co ×4 at 0.0930 0.0000 0.3969
Co ×4 at 0.2500 0.7500 0.0000
Co ×4 at 0.2500 0.2500 0.5000
Co ×8 at 0.3583 0.2482 0.4008
As ×4 at 0.2002 0.0000 0.2977
As ×4 at 0.8929 0.0000 0.2215
O ×4 at 0.1055 0.0000 0.1694
O ×4 at 0.1003 0.5000 0.1509
O ×8 at 0.0546 0.2683 0.4456
O ×4 at 0.9920 0.0000 0.2456
O ×8 at 0.9474 0.2651 0.0427
O ×4 at 0.2155 0.0000 0.0545
O ×8 at 0.2493 0.2130 0.2630
O ×8 at 0.8509 0.2312 0.1546
O ×4 at 0.3019 0.5000 0.4503
O ×4 at 0.4069 0.0000 0.3520
O ×4 at 0.3957 0.5000 0.3401
O ×4 at 0.0093 0.5000 0.2589
O ×4 at 0.2884 0.0000 0.4345
O ×4 at 0.1939 0.5000 0.0467
O ×8 at 0.1533 0.2152 0.3405
Volume 182.5 Å³ per formula unit, formation energy -2623 kJ/mol

### Co10V3AsO20
Space group C2/m (No. 12), 136 atoms in the conventional cell
Cell: a = 19.134 Å, b = 6.051 Å, c = 14.500 Å, β = 119.27 °
V ×4 at 0.5070 0.5000 0.3737
V ×4 at 0.3959 0.0000 0.2238
V ×4 at 0.0998 0.0000 0.0261
Co ×4 at 0.6948 0.5000 0.8000
Co ×8 at 0.3589 0.7481 0.4026
Co ×4 at 0.5941 0.0000 0.3952
Co ×4 at 0.2053 0.0000 0.2926
Co ×4 at 0.1109 0.5000 0.0360
Co ×8 at 0.5445 0.2504 0.1932
Co ×4 at 0.7500 0.2500 0.5000
Co ×4 at 0.7500 0.2500 0.0000
As ×4 at 0.7981 0.5000 0.7022
O ×4 at 0.3025 0.0000 0.4517
O ×4 at 0.5086 0.5000 0.2572
O ×8 at 0.3494 0.7711 0.1546
O ×4 at 0.1010 0.0000 0.1506
O ×4 at 0.4978 0.0000 0.2454
O ×8 at 0.6557 0.2165 0.3406
O ×4 at 0.1084 0.5000 0.1692
O ×8 at 0.5540 0.2681 0.4438
O ×4 at 0.5935 0.5000 0.6489
O ×4 at 0.7106 0.5000 0.5650
O ×4 at 0.3954 0.0000 0.3423
O ×8 at 0.2511 0.7135 0.2634
O ×4 at 0.2149 0.5000 0.0535
O ×8 at 0.4478 0.7347 0.0438
O ×4 at 0.1930 0.0000 0.0446
Volume 366.1 Å³ per formula unit, formation energy -5531 kJ/mol

### Zn3Co3As4O16
Space group P2_1/c (No. 14), 52 atoms in the conventional cell
Cell: a = 8.355 Å, b = 5.179 Å, c = 15.518 Å, β = 109.98 °
Zn ×4 at 0.7228 0.5758 0.7252
Zn ×2 at 0.0000 0.5000 0.0000
Co ×4 at 0.7763 0.4646 0.1212
Co ×2 at 0.5000 0.0000 0.0000
As ×4 at 0.9608 0.0071 0.8546
As ×4 at 0.5801 0.4709 0.8939
O ×4 at 0.1905 0.4376 0.7486
O ×4 at 0.2516 0.9099 0.5119
O ×4 at 0.6110 0.4115 0.7968
O ×4 at 0.8527 0.4025 0.6556
O ×4 at 0.4744 0.7573 0.4006
O ×4 at 0.9041 0.6678 0.4284
O ×4 at 0.4255 0.2522 0.8977
O ×4 at 0.0086 0.6719 0.1265
Volume 315.6 Å³ per formula unit, formation energy -3886 kJ/mol

### ZnCoAs2O7
Space group P2_1/c (No. 14), 44 atoms in the conventional cell
Cell: a = 7.182 Å, b = 8.514 Å, c = 9.510 Å, β = 114.70 °
Zn ×4 at 0.7327 0.0660 0.1155
Co ×4 at 0.1993 0.9414 0.3314
As ×4 at 0.5454 0.7613 0.2301
As ×4 at 0.9799 0.7305 0.0370
O ×4 at 0.1393 0.7406 0.9498
O ×4 at 0.5916 0.5909 0.1698
O ×4 at 0.5184 0.9078 0.1066
O ×4 at 0.7441 0.8251 0.3991
O ×4 at 0.0200 0.9214 0.6571
O ×4 at 0.3520 0.7450 0.7838
O ×4 at 0.9582 0.5988 0.6153
Volume 132.1 Å³ per formula unit, formation energy -1649 kJ/mol

### CoPdAs
Space group P4/nmm (No. 129), 6 atoms in the conventional cell, origin choice 2
Cell: a = 3.687 Å, c = 6.197 Å
Co ×2 at 0.7500 0.7500 0.6392
As ×2 at 0.7500 0.7500 0.2810
Pd ×2 at 0.7500 0.2500 0.0000
Volume 42.1 Å³ per formula unit, formation energy -34 kJ/mol

### PrCo2As2
Space group I4/mmm (No. 139), 10 atoms in the conventional cell
Cell: a = 4.033 Å, c = 10.073 Å
Pr ×2 at 0.0000 0.0000 0.0000
Co ×4 at 0.0000 0.5000 0.2500
As ×4 at 0.0000 0.0000 0.3676
Volume 81.9 Å³ per formula unit, formation energy -409 kJ/mol

### CoRhAs
Space group Pnma (No. 62), 12 atoms in the conventional cell
Cell: a = 5.907 Å, b = 3.731 Å, c = 6.977 Å
Co ×4 at 0.1420 0.2500 0.4385
As ×4 at 0.2601 0.2500 0.1268
Rh ×4 at 0.4646 0.7500 0.3304
Volume 38.4 Å³ per formula unit, formation energy -104 kJ/mol